# Crystal structure (calculated, ±0.03 eV/atom)

CoLu2MnO6
Space group P2_1/c (No. 14), 20 atoms in the conventional cell
Cell: a = 5.143 Å, b = 5.542 Å, c = 8.960 Å, β = 124.44 °
Lu ×4 at 0.2736 0.0774 0.2509
Mn ×2 at 0.0000 0.0000 0.5000
Co ×2 at 0.5000 0.0000 0.0000
O ×4 at 0.1217 0.4561 0.2413
O ×4 at 0.3573 0.3192 0.0559
O ×4 at 0.2359 0.7059 0.5625
Volume 105.3 Å³ per formula unit, formation energy -2.855 eV/atom